Crystal structures (calculated, from a machine-learned potential, ±0.05 eV per atom)

CeYNi4
Space group F-43m (No. 216), 24 atoms in the conventional cell
Cell: a = 7.197 Å
Ce ×4 at 0.2500 0.7500 0.7500; neighbours 12 Ni at 2.98 Å, 4 Y at 3.12 Å, 12 Ce at 5.09 Å
Y ×4 at 0.5000 0.0000 0.5000; neighbours 12 Ni at 2.98 Å, 4 Ce at 3.12 Å
Ni ×16 at 0.3746 0.3746 0.6254; neighbours 6 Ni at 2.54 Å, 3 Y at 2.98 Å, 3 Ce at 2.98 Å
Volume 93.2 Å³ per formula unit, formation energy -2.44 eV per formula unit

---

CeNi3Zn2
Space group P6/mmm (No. 191), 6 atoms in the conventional cell
Cell: a = 5.207 Å, c = 3.875 Å
Ce ×1 at 0.0000 0.0000 0.0000; neighbours 6 Zn at 3.01 Å, 12 Ni at 3.25 Å, 2 Ce at 3.87 Å
Zn ×2 at 0.3333 0.6667 0.0000; neighbours 6 Ni at 2.45 Å, 3 Zn at 3.01 Å, 3 Ce at 3.01 Å
Ni ×3 at 0.5000 0.0000 0.5000; neighbours 4 Zn at 2.45 Å, 4 Ni at 2.60 Å, 4 Ce at 3.25 Å
Volume 91.0 Å³ per formula unit, formation energy -2.26 eV per formula unit

---

CeNi4Zn
Space group P-6m2 (No. 187), 6 atoms in the conventional cell
Cell: a = 5.048 Å, c = 3.928 Å
Ce ×1 at 0.3333 0.6667 0.0000; neighbours 15 Ni at 2.91–3.20 Å, 3 Zn at 2.91 Å, 8 Ce at 3.93–5.05 Å
Zn ×1 at 0.6667 0.3333 0.0000; neighbours 9 Ni at 2.46–2.91 Å, 3 Ce at 2.91 Å
Ni ×1 at 0.0000 0.0000 0.0000; neighbours 6 Ni at 2.43 Å, 3 Ce at 2.91 Å, 3 Zn at 2.91 Å
Ni ×3 at 0.3284 0.1642 0.5000; neighbours 6 Ni at 2.43–2.56 Å, 2 Zn at 2.46 Å, 4 Ce at 3.20 Å
Volume 86.7 Å³ per formula unit, formation energy -2.19 eV per formula unit

---

CeNiZn
Space group P-62m (No. 189), 9 atoms in the conventional cell
Cell: a = 7.106 Å, c = 3.881 Å
Ce ×3 at 0.0000 0.4162 0.5000; neighbours 5 Ni at 2.89–2.96 Å, 6 Zn at 3.15–3.22 Å, 6 Ce at 3.70–3.88 Å
Zn ×3 at 0.0000 0.7660 0.0000; neighbours 4 Ni at 2.56–2.79 Å, 2 Zn at 2.88 Å, 6 Ce at 3.15–3.22 Å
Ni ×2 at 0.3333 0.6667 0.0000; neighbours 3 Zn at 2.79 Å, 6 Ce at 2.89 Å
Ni ×1 at 0.0000 0.0000 0.5000; neighbours 6 Zn at 2.56 Å, 3 Ce at 2.96 Å
Volume 56.6 Å³ per formula unit, formation energy -1.32 eV per formula unit

---

CeNiZn4
Space group P-6m2 (No. 187), 6 atoms in the conventional cell
Cell: a = 5.206 Å, c = 4.237 Å
Ce ×1 at 0.0000 0.0000 0.0000; neighbours 3 Ni at 3.01 Å, 15 Zn at 3.01–3.36 Å, 2 Ce at 4.24 Å
Zn ×1 at 0.6667 0.3333 0.0000; neighbours 6 Zn at 2.62 Å, 3 Ni at 3.01 Å, 3 Ce at 3.01 Å
Zn ×3 at 0.0074 0.5037 0.5000; neighbours 6 Zn at 2.55–2.66 Å, 2 Ni at 2.58 Å, 4 Ce at 3.36 Å
Ni ×1 at 0.3333 0.6667 0.0000; neighbours 9 Zn at 2.58–3.01 Å, 3 Ce at 3.01 Å
Volume 99.5 Å³ per formula unit, formation energy -2.16 eV per formula unit

---

Ce2Ni2Zn
Space group Immm (No. 71), 10 atoms in the conventional cell
Cell: a = 4.364 Å, b = 5.411 Å, c = 8.252 Å
Ce ×4 at 0.0000 0.0000 0.2003; neighbours 6 Ni at 2.84–3.03 Å, 4 Zn at 3.17–3.30 Å, 8 Ce at 3.31–4.95 Å
Zn ×2 at 0.5000 0.0000 0.5000; neighbours 4 Ni at 2.59 Å, 8 Ce at 3.17–3.30 Å
Ni ×4 at 0.5000 0.2414 0.0000; neighbours 2 Zn at 2.59 Å, 2 Ni at 2.61–2.80 Å, 6 Ce at 2.84–3.03 Å
Volume 97.4 Å³ per formula unit, formation energy -2.02 eV per formula unit

---

CeO2
Space group Fm-3m (No. 225), 12 atoms in the conventional cell
Cell: a = 5.389 Å
Ce ×4 at 0.0000 0.5000 0.0000; neighbours 8 O at 2.33 Å
O ×8 at 0.7500 0.2500 0.2500; neighbours 4 Ce at 2.33 Å
Volume 39.1 Å³ per formula unit, formation energy -11.44 eV per formula unit

---

Ce2O3
Space group P6/mmm (No. 191), 5 atoms in the conventional cell
Cell: a = 6.217 Å, c = 3.218 Å
Ce ×2 at 0.3333 0.6667 0.5000; neighbours 6 O at 2.41 Å
O ×3 at 0.5000 0.5000 0.0000; neighbours 4 Ce at 2.41 Å
Volume 107.7 Å³ per formula unit, formation energy -17.38 eV per formula unit